# Crystal structure (calculated, machine-learned potential, ±1.2 kcal/mol per atom)

### PtH8Sb2O4F12
Space group P-1 (No. 2), 27 atoms in the conventional cell
Cell: a = 4.958 Å, b = 7.775 Å, c = 8.483 Å, α = 69.13 °, β = 83.78 °, γ = 75.71 °
Sb ×2 at 0.3531 0.3354 0.3377
H ×2 at 0.7500 0.7477 0.0087
H ×2 at 0.8237 0.7112 0.1930
H ×2 at 0.2228 0.8539 0.2978
H ×2 at 0.9476 0.0060 0.3010
Pt ×1 at 0.0000 0.0000 0.0000
O ×2 at 0.7563 0.8118 0.0885
O ×2 at 0.1072 0.9734 0.2307
F ×2 at 0.2236 0.3749 0.1235
F ×2 at 0.6274 0.4678 0.2328
F ×2 at 0.5945 0.1100 0.3287
F ×2 at 0.1110 0.5663 0.3332
F ×2 at 0.5229 0.7070 0.4471
F ×2 at 0.0751 0.2041 0.4401
Volume 296.0 Å³ per formula unit, formation energy -1105 kcal/mol